## Relaxed crystal structures (computed, ±3 kJ/mol per atom)

### Zn2MoSeO7
Space group P2_1 (No. 4), 22 atoms in the conventional cell
Cell: a = 5.157 Å, b = 8.253 Å, c = 7.144 Å, β = 98.44 °
Zn ×2 at 0.9390 0.4564 0.4930; neighbours 4 O at 1.96–1.99 Å
Zn ×2 at 0.5315 0.6367 0.7713; neighbours 6 O at 1.98–2.20 Å
Mo ×2 at 0.0717 0.4694 0.0145; neighbours 4 O at 1.75–1.79 Å
Se ×2 at 0.5426 0.7566 0.3820; neighbours 3 O at 1.70 Å
O ×2 at 0.7005 0.9380 0.3757; neighbours 1 Se at 1.71 Å, 2 Zn at 1.96–2.20 Å
O ×2 at 0.7651 0.6628 0.5466; neighbours 1 Se at 1.70 Å, 2 Zn at 1.99–2.15 Å
O ×2 at 0.7996 0.4482 0.8298; neighbours 1 Mo at 1.79 Å, 1 Zn at 2.08 Å
O ×2 at 0.3361 0.7905 0.5451; neighbours 1 Se at 1.71 Å, 2 Zn at 1.96–2.18 Å
O ×2 at 0.2760 0.6254 0.9533; neighbours 1 Mo at 1.76 Å, 1 Zn at 1.98 Å
O ×2 at 0.2508 0.2888 0.0443; neighbours 1 Mo at 1.75 Å, 1 Zn at 2.03 Å
O ×2 at 0.9702 0.5199 0.2318; neighbours 1 Mo at 1.76 Å, 1 Zn at 1.97 Å
Volume 150.4 Å³ per formula unit, formation energy -1775 kJ/mol

### MoSi4O10
Space group P4/ncc (No. 130), 60 atoms in the conventional cell, origin choice 2
Cell: a = 7.444 Å, c = 15.779 Å
Si ×16 at 0.4284 0.0168 0.6529; neighbours 4 O at 1.60 Å
Mo ×4 at 0.7500 0.7500 0.5780; neighbours 4 O at 1.87 Å
O ×16 at 0.5362 0.8780 0.5928; neighbours 1 Si at 1.62 Å, 1 Mo at 1.87 Å
O ×16 at 0.5019 0.7829 0.3662; neighbours 2 Si at 1.61 Å
O ×8 at 0.9657 0.4657 0.2500; neighbours 2 Si at 1.60 Å
Volume 218.6 Å³ per formula unit, formation energy -3931 kJ/mol
Same arrangement of atoms: CoSi4O10, FeSi4O10, VSi4O10, WSi4O10

### MoSiO3
Space group Pm-3m (No. 221), 5 atoms in the conventional cell
Cell: a = 3.580 Å
Si ×1 at 0.5000 0.5000 0.5000; neighbours 6 O at 1.79 Å
Mo ×1 at 0.0000 0.0000 0.0000; neighbours 12 O at 2.53 Å
O ×3 at 0.5000 0.5000 0.0000; neighbours 2 Si at 1.79 Å, 4 Mo at 2.53 Å
Volume 45.9 Å³ per formula unit, formation energy -676 kJ/mol
Same arrangement of atoms: Ba3AsN, Sr3PN, AgSrO3, RbBiO3